Relaxed crystal structures (calculated, ±0.03 eV/atom)

### LiMoP4O12
Space group P2_1/c (No. 14), 72 atoms in the conventional cell
Cell: a = 7.690 Å, b = 12.773 Å, c = 12.119 Å, β = 128.69 °
Li ×4 at 0.2135 0.7068 0.5157
Mo ×4 at 0.3921 0.2735 0.5031
P ×4 at 0.2936 0.3601 0.2153
P ×4 at 0.8167 0.9314 0.7446
P ×4 at 0.5813 0.4231 0.7727
P ×4 at 0.0811 0.8491 0.2799
O ×4 at 0.3808 0.0234 0.2595
O ×4 at 0.0117 0.9026 0.8880
O ×4 at 0.5438 0.8487 0.1266
O ×4 at 0.6903 0.3387 0.8773
O ×4 at 0.0537 0.3285 0.1625
O ×4 at 0.6613 0.7979 0.3666
O ×4 at 0.9348 0.8313 0.1244
O ×4 at 0.2553 0.4780 0.1686
O ×4 at 0.4965 0.5947 0.3737
O ×4 at 0.7202 0.2815 0.1286
O ×4 at 0.8587 0.4676 0.1853
O ×4 at 0.2779 0.1455 0.3717
Volume 232.3 Å³ per formula unit, formation energy -2.340 eV/atom

---

### LiMoP2O7
Space group C2 (No. 5), 22 atoms in the conventional cell
Cell: a = 6.609 Å, b = 8.345 Å, c = 4.531 Å, β = 103.00 °
Li ×2 at 0.5000 0.2496 0.0000
Mo ×2 at 0.5000 0.6238 0.0000
P ×4 at 0.2927 0.9598 0.5872
O ×4 at 0.1343 0.9405 0.2879
O ×4 at 0.7474 0.0988 0.2148
O ×4 at 0.6785 0.8020 0.2512
O ×2 at 0.5000 0.0190 0.5000
Volume 121.7 Å³ per formula unit, formation energy -2.363 eV/atom

---

### LiMoP2O7
Space group C2/c (No. 15), 88 atoms in the conventional cell
Cell: a = 9.707 Å, b = 8.341 Å, c = 13.267 Å, β = 110.43 °
Li ×8 at 0.8706 0.8900 0.3491
Mo ×8 at 0.6356 0.2379 0.6392
P ×8 at 0.3272 0.5760 0.1336
P ×8 at 0.1255 0.4586 0.9252
O ×8 at 0.4728 0.5834 0.1143
O ×8 at 0.2393 0.4363 0.8717
O ×8 at 0.3175 0.4166 0.1867
O ×8 at 0.4898 0.9587 0.3540
O ×8 at 0.7021 0.2797 0.8074
O ×8 at 0.8013 0.4151 0.9792
O ×8 at 0.0929 0.6944 0.4747
Volume 125.8 Å³ per formula unit, formation energy -2.369 eV/atom